## Relaxed crystal structure (calculated, machine-learned potential, ±3 kJ/mol per atom)

### GdSe
Space group Fm-3m (No. 225), 8 atoms in the conventional cell
Cell: a = 5.761 Å
Gd ×4 at 0.0000 0.5000 0.0000
Se ×4 at 0.0000 0.0000 0.0000
Volume 47.8 Å³ per formula unit, formation energy -397 kJ/mol
Same arrangement of atoms: NpS, ThO, PmS, BaS